## Crystal structures (calculated, ±1.2 kcal/mol per atom)

Li2S
Space group Pnma (No. 62), 12 atoms in the conventional cell
Cell: a = 6.247 Å, b = 3.776 Å, c = 7.171 Å
Li ×4 at 0.3588 0.2500 0.0719
Li ×4 at 0.5212 0.7500 0.3348
S ×4 at 0.7449 0.2500 0.1101
Volume 42.3 Å³ per formula unit, formation energy -103 kcal/mol

CoTbO3
Space group Pnma (No. 62), 20 atoms in the conventional cell
Cell: a = 5.419 Å, b = 7.367 Å, c = 5.153 Å
Tb ×4 at 0.0679 0.2500 0.5171
Co ×4 at 0.0000 0.0000 0.0000
O ×4 at 0.4745 0.2500 0.4046
O ×8 at 0.2999 0.0482 0.8050
Volume 51.4 Å³ per formula unit, formation energy -302 kcal/mol

CuPbTbSe3
Space group Pnma (No. 62), 24 atoms in the conventional cell
Cell: a = 10.546 Å, b = 4.033 Å, c = 13.356 Å
Tb ×4 at 0.9836 0.7500 0.2420
Cu ×4 at 0.2380 0.2500 0.2797
Pb ×4 at 0.2243 0.7500 0.4952
Se ×4 at 0.9524 0.7500 0.6130
Se ×4 at 0.9154 0.2500 0.1028
Se ×4 at 0.2625 0.2500 0.6693
Volume 142.0 Å³ per formula unit, formation energy -160 kcal/mol

Rb2KNa
Space group I4/mmm (No. 139), 8 atoms in the conventional cell
Cell: a = 7.020 Å, c = 10.968 Å
K ×2 at 0.0000 0.0000 0.0000
Rb ×4 at 0.0000 0.5000 0.2500
Na ×2 at 0.5000 0.5000 0.0000
Volume 270.3 Å³ per formula unit, formation energy 2 kcal/mol

ScBrO
Space group Pmmn (No. 59), 6 atoms in the conventional cell, origin choice 2
Cell: a = 3.539 Å, b = 3.940 Å, c = 8.634 Å
Sc ×2 at 0.7500 0.2500 0.6067
Br ×2 at 0.2500 0.2500 0.8342
O ×2 at 0.2500 0.2500 0.4675
Volume 60.2 Å³ per formula unit, formation energy -217 kcal/mol

CsRb2GaI6
Space group Fm-3m (No. 225), 40 atoms in the conventional cell
Cell: a = 12.448 Å
Cs ×4 at 0.0000 0.0000 0.0000
Rb ×8 at 0.7500 0.2500 0.7500
Ga ×4 at 0.0000 0.5000 0.0000
I ×24 at 0.7209 0.0000 0.0000
Volume 482.2 Å³ per formula unit, formation energy -258 kcal/mol
Same arrangement of atoms: Pb2MnReO6, Rb2KInBr6, CsK2ScF6, Ba2DySbO6

H5PNO3F
Space group P-1 (No. 2), 44 atoms in the conventional cell
Cell: a = 7.344 Å, b = 7.444 Å, c = 7.708 Å, α = 84.66 °, β = 85.08 °, γ = 67.82 °
P ×2 at 0.7464 0.7376 0.5962
P ×2 at 0.7158 0.2313 0.9417
H ×2 at 0.2004 0.7479 0.7273
H ×2 at 0.1248 0.7670 0.5250
H ×2 at 0.1960 0.9387 0.5891
H ×2 at 0.3645 0.7159 0.5571
H ×2 at 0.7721 0.5892 0.0940
H ×2 at 0.9361 0.6965 0.0449
H ×2 at 0.6954 0.8329 0.0612
H ×2 at 0.8149 0.7250 0.2390
H ×2 at 0.5194 0.8999 0.7840
H ×2 at 0.6185 0.4516 0.7194
N ×2 at 0.1968 0.2902 0.8906
N ×2 at 0.7786 0.2079 0.4012
O ×2 at 0.5764 0.3596 0.7995
O ×2 at 0.1865 0.6645 0.9665
O ×2 at 0.6038 0.9239 0.6831
O ×2 at 0.6498 0.5997 0.5678
O ×2 at 0.8614 0.7961 0.4485
O ×2 at 0.3884 0.8795 0.9498
F ×2 at 0.8967 0.6335 0.7416
F ×2 at 0.1148 0.9192 0.1684
Volume 97.0 Å³ per formula unit, formation energy -370 kcal/mol

NdFe2Al10
Space group Cmcm (No. 63), 52 atoms in the conventional cell
Cell: a = 8.921 Å, b = 10.158 Å, c = 9.012 Å
Nd ×4 at 0.5000 0.6234 0.7500
Al ×8 at 0.5000 0.8752 0.5490
Al ×8 at 0.2279 0.0000 0.5000
Al ×8 at 0.5000 0.6601 0.0981
Al ×8 at 0.7272 0.8607 0.7500
Al ×8 at 0.3496 0.1287 0.7500
Fe ×8 at 0.2500 0.2500 0.5000
Volume 204.2 Å³ per formula unit, formation energy -105 kcal/mol